Mixtures of solids and their lowest-energy products at 0 K (computed, machine-learned potential)

RhCl3 + CrCl3: no products of lower energy found
PbI2 + TbI3: no products of lower energy found
Tc2O7 + Tm2O3: no products of lower energy found
2 Al2O3 + 3 K = Al + 3 KAlO2   -0.34 ± 0.3 eV
As2S3 + 6 Li = 2 As + 3 Li2S   -12.99 ± 0.4 eV
Y2Se3 + ReSe2: no products of lower energy found


HoI3 + Hg2I2: no products of lower energy found
HgTe + IrTe2: no products of lower energy found


3 NaBr + TbBr3 = Na3TbBr6   -0.29 ± 0.07 eV
RuS2 + Mo = Ru + MoS2   -0.78 ± 0.14 eV
ThCl4 + Pd: no products of lower energy found


ScBr3 + PdBr2: no products of lower energy found
HoI3 + CsI: no products of lower energy found


3 OsSe2 + 4 In = 3 Os + 2 In2Se3   -376 ± 50 kJ/mol
CaBr2 + RhBr3: no products of lower energy found


ZrI4 + CoI2: no products of lower energy found
EuBr2 + Ni: no products of lower energy found
WTe2 + Tm2Te3: no products of lower energy found
TlI + MgI2: no products of lower energy found
RuF4 + SbF5: no products of lower energy found
TaF5 + TlF: no products of lower energy found